## Relaxed crystal structure (computed, machine-learned potential, ±1.2 kcal/mol per atom)

Mg3W2Al18
Space group Fd-3m (No. 227), 184 atoms in the conventional cell, origin choice 2
Cell: a = 14.604 Å
Mg ×16 at 0.0000 0.2500 0.7500; neighbours 12 Al at 3.10 Å, 2 Mg at 3.16 Å
Mg ×8 at 0.8750 0.3750 0.8750; neighbours 4 Mg at 3.16 Å, 12 Al at 3.19 Å
Al ×48 at 0.8750 0.3750 0.2322; neighbours 2 W at 2.59 Å, 10 Al at 2.70–2.95 Å
Al ×96 at 0.6776 0.3092 0.8092; neighbours 8 Al at 2.70–2.99 Å, 1 W at 2.87 Å, 3 Mg at 3.10–3.19 Å
W ×16 at 0.0000 0.7500 0.7500; neighbours 12 Al at 2.59–2.87 Å
Volume 389.3 Å³ per formula unit, formation energy −60 kcal/mol
Same arrangement of atoms: Mg3Mn2Al18, Mg3V2Al18, Mg3Mo2Al18, Mg3Ti2Al18